Relaxed crystal structures (computed, from a machine-learned potential, ±0.7 kcal/mol per atom)

### VO2
Space group Pna2_1 (No. 33), 24 atoms in the conventional cell
Cell: a = 8.536 Å, b = 10.595 Å, c = 2.927 Å
V ×4; neighbours 6 O at 1.78–2.16 Å
V ×4; neighbours 6 O at 1.75–2.04 Å
O ×4; neighbours 3 V at 1.78–2.16 Å
O ×4; neighbours 3 V at 1.75–2.04 Å
O ×4; neighbours 3 V at 1.89–1.95 Å
O ×4; neighbours 3 V at 1.86–1.98 Å
Volume 33.1 Å³ per formula unit, formation energy -166 kcal/mol

### V2O5
Space group Pmmn (No. 59), 14 atoms in the conventional cell
Cell: a = 3.558 Å, b = 11.473 Å, c = 4.339 Å
V ×4; neighbours 5 O at 1.58–2.01 Å
O ×2; neighbours 2 V at 1.78 Å
O ×4; neighbours 1 V at 1.58 Å
O ×4; neighbours 3 V at 1.88–2.01 Å
Volume 88.6 Å³ per formula unit, formation energy -375 kcal/mol

### V2O5
Space group P1 (No. 1), 105 atoms in the conventional cell
Cell: a = 11.124 Å, b = 11.771 Å, c = 13.030 Å, α = 81.00 °, β = 88.30 °, γ = 87.46 °
V: neighbours 4 to 6 O at 1.57–2.68 Å, 0 to 1 V at 2.69–2.82 Å
O: neighbours 0 to 3 V at 1.57–2.68 Å, 0 to 1 O at 1.21 Å
Volume 112.2 Å³ per formula unit, formation energy -353 kcal/mol